# Relaxed crystal structures (computed, from a machine-learned potential, ±3 kJ/mol per atom)

Mo3NO9
Space group P-1 (No. 2), 26 atoms in the conventional cell
Cell: a = 3.706 Å, b = 10.617 Å, c = 10.690 Å, α = 60.43 °, β = 89.91 °, γ = 89.78 °
Mo ×2 at 0.7495 0.1087 0.5367
Mo ×2 at 0.7504 0.5398 0.3547
Mo ×2 at 0.7520 0.3545 0.1068
N ×2 at 0.6085 0.9648 0.9997
O ×2 at 0.7498 0.2864 0.4979
O ×2 at 0.7507 0.5043 0.2140
O ×2 at 0.7508 0.2158 0.2824
O ×2 at 0.7488 0.5767 0.9210
O ×2 at 0.7501 0.9203 0.5030
O ×2 at 0.7496 0.5014 0.5775
O ×2 at 0.7516 0.0155 0.7163
O ×2 at 0.7507 0.7205 0.2743
O ×2 at 0.7574 0.2688 0.0113
Volume 182.9 Å³ per formula unit, formation energy -2241 kJ/mol

Mo2N2O7
Space group P1 (No. 1), 22 atoms in the conventional cell
Cell: a = 5.368 Å, b = 7.755 Å, c = 8.371 Å, α = 92.30 °, β = 97.45 °, γ = 104.54 °
Mo ×1 at 0.6979 0.3195 0.8960
Mo ×1 at 0.2997 0.6794 0.1039
Mo ×1 at 0.7461 0.9774 0.5812
Mo ×1 at 0.2545 0.0233 0.4175
N ×1 at 0.0296 0.4975 0.4412
N ×1 at 0.9753 0.5036 0.5629
N ×1 at 0.0056 0.1040 0.2284
N ×1 at 0.9956 0.8986 0.7709
O ×1 at 0.7760 0.1474 0.7656
O ×1 at 0.2225 0.8534 0.2325
O ×1 at 0.5218 0.2033 0.0281
O ×1 at 0.4684 0.7928 0.9672
O ×1 at 0.4978 0.4155 0.7796
O ×1 at 0.5064 0.5886 0.2204
O ×1 at 0.8653 0.8492 0.4494
O ×1 at 0.1360 0.1513 0.5499
O ×1 at 0.2037 0.2143 0.2398
O ×1 at 0.7982 0.7878 0.7604
O ×1 at 0.0892 0.4547 0.9581
O ×1 at 0.9097 0.5382 0.0488
O ×1 at 0.3817 0.8734 0.5670
O ×1 at 0.6190 0.1270 0.4312
Volume 166.8 Å³ per formula unit, formation energy -1154 kJ/mol

MoN2O4
Space group P2_1/c (No. 14), 28 atoms in the conventional cell
Cell: a = 5.415 Å, b = 8.989 Å, c = 8.843 Å, β = 123.01 °
Mo ×4 at 0.2583 0.3684 0.9194
N ×4 at 0.5228 0.6124 0.6771
N ×4 at 0.3566 0.1941 0.6862
O ×4 at 0.2493 0.3253 0.6991
O ×4 at 0.2585 0.5630 0.8986
O ×4 at 0.9103 0.3281 0.8514
O ×4 at 0.4677 0.1683 0.9559
Volume 90.2 Å³ per formula unit, formation energy -489 kJ/mol

Mo3N2O11
Space group P1 (No. 1), 32 atoms in the conventional cell
Cell: a = 5.599 Å, b = 8.091 Å, c = 9.979 Å, α = 97.84 °, β = 96.56 °, γ = 90.06 °
Mo ×1 at 0.1392 0.5777 0.8057
Mo ×1 at 0.8550 0.1433 0.1970
Mo ×1 at 0.8600 0.4896 0.1964
Mo ×1 at 0.1436 0.9258 0.8075
Mo ×1 at 0.6107 0.2667 0.8910
Mo ×1 at 0.3866 0.8014 0.1122
N ×1 at 0.0696 0.5779 0.0655
N ×1 at 0.9295 0.0596 0.9356
N ×1 at 0.9288 0.4894 0.9359
N ×1 at 0.0634 0.0089 0.0656
O ×1 at 0.8287 0.6181 0.8722
O ×1 at 0.1676 0.1563 0.1334
O ×1 at 0.1703 0.4499 0.1302
O ×1 at 0.8265 0.9126 0.8664
O ×1 at 0.7326 0.2400 0.7429
O ×1 at 0.2555 0.8254 0.2572
O ×1 at 0.4129 0.0935 0.8814
O ×1 at 0.5867 0.6336 0.1276
O ×1 at 0.4117 0.4353 0.8769
O ×1 at 0.5832 0.9761 0.1263
O ×1 at 0.6419 0.3029 0.1111
O ×1 at 0.3562 0.7658 0.8928
O ×1 at 0.1117 0.5097 0.6396
O ×1 at 0.8734 0.1383 0.3643
O ×1 at 0.8844 0.5526 0.3634
O ×1 at 0.1373 0.9352 0.6416
O ×1 at 0.4216 0.3752 0.3916
O ×1 at 0.5830 0.7051 0.6252
O ×1 at 0.6693 0.8476 0.4696
O ×1 at 0.3998 0.1422 0.4722
O ×1 at 0.4302 0.2985 0.4948
O ×1 at 0.5290 0.7456 0.5070
Volume 222.4 Å³ per formula unit, formation energy -1206 kJ/mol

Mo3N2O10
Space group P1 (No. 1), 30 atoms in the conventional cell
Cell: a = 7.747 Å, b = 8.238 Å, c = 8.294 Å, α = 108.90 °, β = 90.91 °, γ = 90.98 °
Mo ×1 at 0.4192 0.8745 0.1525
Mo ×1 at 0.9448 0.1969 0.0365
Mo ×1 at 0.4478 0.1975 0.0525
Mo ×1 at 0.9263 0.8799 0.7241
Mo ×1 at 0.8048 0.0262 0.3458
Mo ×1 at 0.3103 0.0268 0.6222
N ×1 at 0.9951 0.4393 0.7587
N ×1 at 0.4635 0.4878 0.6279
N ×1 at 0.1519 0.5042 0.3981
N ×1 at 0.5428 0.5082 0.7480
O ×1 at 0.6608 0.8563 0.2051
O ×1 at 0.9567 0.1300 0.2384
O ×1 at 0.4499 0.1418 0.8084
O ×1 at 0.1651 0.8631 0.6587
O ×1 at 0.9504 0.8786 0.9307
O ×1 at 0.3589 0.1088 0.2223
O ×1 at 0.8545 0.1109 0.8068
O ×1 at 0.4311 0.8647 0.9425
O ×1 at 0.9140 0.9350 0.4780
O ×1 at 0.6836 0.1817 0.4713
O ×1 at 0.1893 0.1742 0.5770
O ×1 at 0.4267 0.9280 0.4418
O ×1 at 0.9107 0.4075 0.1033
O ×1 at 0.6257 0.5305 0.8754
O ×1 at 0.0929 0.5518 0.7837
O ×1 at 0.4411 0.4105 0.1339
O ×1 at 0.6671 0.1547 0.0759
O ×1 at 0.7814 0.7213 0.6322
O ×1 at 0.2661 0.7282 0.1540
O ×1 at 0.1673 0.1811 0.9945
Volume 250.3 Å³ per formula unit, formation energy -1781 kJ/mol

Mo8N6O31
Space group P2_1/c (No. 14), 90 atoms in the conventional cell
Cell: a = 9.633 Å, b = 11.553 Å, c = 13.090 Å, β = 100.14 °
Mo ×4 at 0.6379 0.4756 0.4161
Mo ×4 at 0.5883 0.7529 0.4727
Mo ×4 at 0.9115 0.6280 0.5488
Mo ×4 at 0.6857 0.3950 0.6626
N ×4 at 0.7961 0.9903 0.6767
N ×4 at 0.7961 0.0045 0.5937
N ×4 at 0.7013 0.6833 0.7827
O ×4 at 0.7443 0.4997 0.5668
O ×4 at 0.4767 0.6224 0.4901
O ×4 at 0.7267 0.6120 0.4065
O ×4 at 0.7294 0.3701 0.3711
O ×4 at 0.7370 0.7405 0.5692
O ×4 at 0.5031 0.8670 0.5098
O ×4 at 0.7142 0.8422 0.3737
O ×4 at 0.9780 0.6368 0.6763
O ×4 at 0.9803 0.7407 0.4926
O ×2 at 0.0000 0.5000 0.5000
O ×4 at 0.7957 0.4328 0.7848
O ×4 at 0.5175 0.5044 0.6805
O ×4 at 0.5033 0.2603 0.6828
O ×4 at 0.7489 0.2646 0.6384
O ×4 at 0.5913 0.7470 0.7455
O ×4 at 0.1068 0.9026 0.6413
Volume 717.0 Å³ per formula unit, formation energy -4989 kJ/mol

Mo3NO9
Space group P1 (No. 1), 26 atoms in the conventional cell
Cell: a = 3.706 Å, b = 10.620 Å, c = 10.697 Å, α = 60.39 °, β = 89.92 °, γ = 89.82 °
Mo ×1 at 0.2352 0.8916 0.4641
Mo ×1 at 0.2338 0.4609 0.6441
Mo ×1 at 0.2315 0.6440 0.8935
Mo ×1 at 0.7343 0.1087 0.5378
Mo ×1 at 0.7348 0.5405 0.3535
Mo ×1 at 0.7347 0.3532 0.1073
N ×1 at 0.5506 0.9674 0.9994
N ×1 at 0.3329 0.0375 0.0000
O ×1 at 0.2349 0.7142 0.5017
O ×1 at 0.2329 0.4951 0.7855
O ×1 at 0.2332 0.7834 0.7181
O ×1 at 0.7345 0.2867 0.4979
O ×1 at 0.7342 0.5040 0.2136
O ×1 at 0.7344 0.2151 0.2833
O ×1 at 0.2338 0.9859 0.2846
O ×1 at 0.2341 0.2801 0.7235
O ×1 at 0.2258 0.7291 0.9895
O ×1 at 0.7364 0.0160 0.7173
O ×1 at 0.7357 0.7214 0.2722
O ×1 at 0.7383 0.2665 0.0128
O ×1 at 0.2346 0.0796 0.4982
O ×1 at 0.2348 0.4994 0.4213
O ×1 at 0.2340 0.4220 0.0792
O ×1 at 0.7349 0.9201 0.5043
O ×1 at 0.7339 0.5025 0.5762
O ×1 at 0.7320 0.5752 0.9210
Volume 183.0 Å³ per formula unit, formation energy -2241 kJ/mol

MoN2O8
Space group P2_1/c (No. 14), 44 atoms in the conventional cell
Cell: a = 8.303 Å, b = 5.153 Å, c = 14.689 Å, β = 112.76 °
Mo ×4 at 0.5628 0.6551 0.6716
N ×4 at 0.8563 0.8849 0.7762
N ×4 at 0.2787 0.8535 0.5420
O ×4 at 0.9905 0.9849 0.8250
O ×4 at 0.8051 0.6616 0.7959
O ×4 at 0.7420 0.9828 0.6974
O ×4 at 0.2909 0.6316 0.5867
O ×4 at 0.4280 0.9682 0.5730
O ×4 at 0.1488 0.9368 0.4820
O ×4 at 0.6352 0.5215 0.5907
O ×4 at 0.5215 0.3886 0.7315
Volume 144.9 Å³ per formula unit, formation energy -841 kJ/mol